Relaxed crystal structures (computed, ±0.05 eV per atom)

### Ce3Ir4Ge13
Space group Pm-3n (No. 223), 40 atoms in the conventional cell
Cell: a = 9.026 Å
Ce ×6 at 0.5000 0.0000 0.2500; neighbours 12 Ge at 3.15–3.24 Å, 4 Ir at 3.19 Å, 2 Ce at 4.51 Å
Ge ×2 at 0.0000 0.0000 0.0000
Ge ×24 at 0.3037 0.8550 0.0000; neighbours 2 Ir at 2.50 Å, 1 Ge at 2.62 Å, 3 Ce at 3.15–3.24 Å
Ir ×8 at 0.2500 0.7500 0.2500; neighbours 6 Ge at 2.50 Å, 3 Ce at 3.19 Å
Volume 367.7 Å³ per formula unit, formation energy −11.40 eV per formula unit

### Ce5IrGe2
Space group Pnma (No. 62), 32 atoms in the conventional cell
Cell: a = 12.235 Å, b = 8.843 Å, c = 7.947 Å
Ce ×4 at 0.7845 0.2500 0.3344; neighbours 2 Ir at 2.92–3.94 Å, 4 Ge at 3.16 Å, 12 Ce at 3.55–4.43 Å
Ce ×4 at 0.7063 0.2500 0.8560; neighbours 1 Ir at 2.88 Å, 4 Ge at 3.19 Å, 12 Ce at 3.58–4.43 Å
Ce ×4 at 0.5013 0.2500 0.4620; neighbours 4 Ge at 3.10 Å, 1 Ir at 3.16 Å, 10 Ce at 3.44–4.46 Å
Ce ×8 at 0.5718 0.5345 0.1870; neighbours 2 Ir at 2.79–2.96 Å, 3 Ge at 3.27–3.57 Å, 11 Ce at 3.44–5.03 Å
Ge ×8 at 0.8291 0.9941 0.0663; neighbours 9 Ce at 3.10–3.57 Å
Ir ×4 at 0.5141 0.2500 0.0654; neighbours 8 Ce at 2.79–3.94 Å
Volume 215.0 Å³ per formula unit, formation energy −6.19 eV per formula unit

### KLaCeGeO6
Space group F-43m (No. 216), 40 atoms in the conventional cell
Cell: a = 8.110 Å
K ×4 at 0.0000 0.0000 0.5000; neighbours 12 O at 2.87 Å
La ×4 at 0.0000 0.0000 0.0000; neighbours 12 O at 2.87 Å
Ce ×4 at 0.7500 0.7500 0.7500; neighbours 6 O at 2.18 Å
Ge ×4 at 0.2500 0.7500 0.7500; neighbours 6 O at 1.88 Å
O ×24 at 0.0182 0.7500 0.7500; neighbours 1 Ge at 1.88 Å, 1 Ce at 2.18 Å, 2 La at 2.87 Å, 2 K at 2.87 Å
Volume 133.4 Å³ per formula unit, formation energy −28.52 eV per formula unit

### KCePrGeO6
Space group F-43m (No. 216), 40 atoms in the conventional cell
Cell: a = 8.087 Å
K ×4 at 0.2500 0.7500 0.2500; neighbours 12 O at 2.86 Å
Ce ×4 at 0.5000 0.0000 0.5000; neighbours 6 O at 2.17 Å
Pr ×4 at 0.2500 0.7500 0.7500; neighbours 12 O at 2.86 Å
Ge ×4 at 0.0000 0.0000 0.5000; neighbours 6 O at 1.87 Å
O ×24 at 0.2317 0.0000 0.5000; neighbours 1 Ge at 1.87 Å, 1 Ce at 2.17 Å, 2 K at 2.86 Å, 2 Pr at 2.86 Å
Volume 132.2 Å³ per formula unit, formation energy −27.95 eV per formula unit

### KCeGeSe4
Space group P2_1 (No. 4), 14 atoms in the conventional cell
Cell: a = 6.828 Å, b = 6.993 Å, c = 8.895 Å, β = 108.14 °
K ×2 at 0.7444 0.2785 0.4382; neighbours 8 Se at 3.31–3.87 Å
Ce ×2 at 0.2319 0.7855 0.0546; neighbours 7 Se at 2.99–3.16 Å
Ge ×2 at 0.2172 0.2535 0.8161; neighbours 4 Se at 2.31–2.35 Å
Se ×2 at 0.4151 0.2487 0.6469; neighbours 1 Ge at 2.31 Å, 1 Ce at 2.99 Å, 3 K at 3.34–3.87 Å
Se ×2 at 0.9898 0.0276 0.2196; neighbours 1 Ge at 2.34 Å, 2 Ce at 3.03 Å, 2 K at 3.42–3.49 Å
Se ×2 at 0.4217 0.2005 0.0792; neighbours 1 Ge at 2.35 Å, 2 Ce at 3.02–3.16 Å, 1 K at 3.31 Å
Se ×2 at 0.9676 0.0102 0.7665; neighbours 1 Ge at 2.35 Å, 2 Ce at 3.07 Å, 2 K at 3.41–3.47 Å
Volume 201.8 Å³ per formula unit, formation energy −9.44 eV per formula unit

### LaCePt4Ge4
Space group P4mm (No. 99), 10 atoms in the conventional cell
Cell: a = 4.339 Å, c = 9.921 Å
La ×1 at 0.5000 0.5000 0.7469; neighbours 9 Ge at 3.29–3.81 Å, 9 Pt at 3.32–3.67 Å, 4 La at 4.34 Å
Ce ×1 at 0.0000 0.0000 0.2536; neighbours 9 Ge at 3.25–3.81 Å, 9 Pt at 3.30–3.64 Å, 4 Ce at 4.34 Å
Ge ×2 at 0.5000 0.0000 0.4981; neighbours 4 Pt at 2.48 Å, 2 Ce at 3.25 Å, 2 La at 3.29 Å
Ge ×1 at 0.0000 0.0000 0.8695; neighbours 5 Pt at 2.47–2.54 Å, 4 La at 3.30 Å, 1 Ce at 3.81 Å
Ge ×1 at 0.5000 0.5000 0.1312; neighbours 5 Pt at 2.43–2.52 Å, 4 Ce at 3.30 Å, 1 La at 3.81 Å
Pt ×1 at 0.0000 0.0000 0.6203; neighbours 5 Ge at 2.47 Å, 4 La at 3.32 Å, 1 Ce at 3.64 Å
Pt ×1 at 0.5000 0.5000 0.3765; neighbours 5 Ge at 2.43–2.48 Å, 4 Ce at 3.30 Å, 1 La at 3.67 Å
Pt ×2 at 0.5000 0.0000 0.0029; neighbours 4 Ge at 2.52–2.54 Å, 4 Pt at 3.07 Å, 2 Ce at 3.30 Å, 2 La at 3.34 Å
Volume 186.8 Å³ per formula unit, formation energy −9.98 eV per formula unit